# Crystal structures (computed, machine-learned potential, ±0.03 eV/atom)

### Ca3NiMnO6
Space group R-3c (No. 167), 66 atoms in the conventional cell
Cell: a = 9.079 Å, c = 10.493 Å
Ca ×18 at 0.0302 0.3333 0.5833; neighbours 8 O at 2.34–2.63 Å
Mn ×6 at 0.0000 0.0000 0.5000; neighbours 6 O at 1.90 Å
Ni ×6 at 0.0000 0.0000 0.7500; neighbours 6 O at 2.12 Å
O ×36 at 0.8202 0.8495 0.3913; neighbours 1 Mn at 1.90 Å, 1 Ni at 2.12 Å, 4 Ca at 2.34–2.63 Å
Volume 124.8 Å³ per formula unit, formation energy -2.600 eV/atom

### Ca2NiMnO6
Space group P1 (No. 1), 20 atoms in the conventional cell
Cell: a = 6.385 Å, b = 6.388 Å, c = 6.481 Å, α = 96.94 °, β = 95.51 °, γ = 92.63 °
Ca ×1 at 0.0888 0.9475 0.8819; neighbours 8 O at 2.24–3.00 Å
Ca ×1 at 0.8867 0.4891 0.0807; neighbours 7 O at 2.32–2.68 Å
Ca ×1 at 0.6625 0.5980 0.6018; neighbours 8 O at 2.29–3.13 Å
Ca ×1 at 0.3925 0.3619 0.1966; neighbours 8 O at 2.27–3.09 Å
Mn ×1 at 0.5169 0.7517 0.0029; neighbours 6 O at 1.82–2.03 Å, 1 Ni at 2.52 Å
Mn ×1 at 0.0246 0.2651 0.4814; neighbours 6 O at 1.77–2.06 Å, 1 Ni at 2.55 Å
Ni ×1 at 0.2524 0.5054 0.7665; neighbours 6 O at 1.83–1.91 Å, 2 Mn at 2.52–2.55 Å
Ni ×1 at 0.6816 0.0055 0.3329; neighbours 4 O at 1.79–1.90 Å
O ×1 at 0.6301 0.7080 0.2767; neighbours 1 Ni at 1.90 Å, 1 Mn at 1.91 Å, 3 Ca at 2.29–2.59 Å
O ×1 at 0.3831 0.7685 0.7354; neighbours 1 Mn at 1.88 Å, 1 Ni at 1.88 Å, 2 Ca at 2.32–2.45 Å
O ×1 at 0.5226 0.4581 0.9015; neighbours 1 Ni at 1.91 Å, 1 Mn at 1.91 Å, 3 Ca at 2.30–2.49 Å
O ×1 at 0.2178 0.6488 0.0345; neighbours 1 Ni at 1.90 Å, 1 Mn at 2.03 Å, 3 Ca at 2.37–2.48 Å
O ×1 at 0.0176 0.5482 0.5826; neighbours 1 Mn at 1.85 Å, 1 Ni at 1.88 Å, 2 Ca at 2.32–3.00 Å
O ×1 at 0.3135 0.3394 0.5312; neighbours 1 Ni at 1.83 Å, 1 Mn at 1.87 Å, 2 Ca at 2.29–2.68 Å
O ×1 at 0.0646 0.2180 0.2142; neighbours 1 Mn at 1.77 Å, 3 Ca at 2.27–2.61 Å
O ×1 at 0.7306 0.2956 0.3831; neighbours 1 Ni at 1.85 Å, 1 Mn at 1.95 Å, 3 Ca at 2.34–2.68 Å
O ×1 at 0.9144 0.0026 0.5116; neighbours 1 Ni at 1.80 Å, 1 Mn at 1.83 Å, 2 Ca at 2.62–3.13 Å
O ×1 at 0.7806 0.7846 0.9222; neighbours 1 Mn at 1.82 Å, 3 Ca at 2.24–2.35 Å
O ×1 at 0.4835 0.0239 0.1226; neighbours 1 Ni at 1.79 Å, 1 Mn at 1.85 Å, 2 Ca at 2.27–2.82 Å
O ×1 at 0.0740 0.2799 0.8015; neighbours 1 Ni at 1.84 Å, 1 Mn at 2.06 Å, 3 Ca at 2.25–3.09 Å
Volume 130.4 Å³ per formula unit, formation energy -2.042 eV/atom

### Ca2Mn2O5
Space group Pbam (No. 55), 18 atoms in the conventional cell
Cell: a = 5.413 Å, b = 10.035 Å, c = 3.788 Å
Ca ×4 at 0.1862 0.3661 0.5000; neighbours 10 O at 2.38–2.89 Å
Mn ×4 at 0.2196 0.1184 0.0000; neighbours 5 O at 1.86–2.07 Å
O ×2 at 0.5000 0.0000 0.0000; neighbours 2 Mn at 1.93 Å, 4 Ca at 2.53 Å
O ×4 at 0.0833 0.7950 0.0000; neighbours 2 Mn at 1.86–2.07 Å, 4 Ca at 2.38–2.89 Å
O ×4 at 0.2823 0.6051 0.5000; neighbours 2 Mn at 1.90 Å, 4 Ca at 2.45–2.89 Å
Volume 102.9 Å³ per formula unit, formation energy -2.625 eV/atom

### CaMn2O4
Space group Cm (No. 8), 28 atoms in the conventional cell
Cell: a = 10.498 Å, b = 6.180 Å, c = 6.332 Å, β = 124.91 °
Ca ×2 at 0.4941 0.5000 0.9677; neighbours 4 O at 2.15–2.22 Å
Ca ×2 at 0.8747 0.5000 0.1281; neighbours 6 O at 2.25–2.28 Å
Mn ×2 at 0.2542 0.5000 0.2805; neighbours 4 O at 2.06–2.11 Å
Mn ×4 at 0.6246 0.2527 0.6214; neighbours 6 O at 1.90–2.35 Å
Mn ×2 at 0.3742 0.0000 0.6281; neighbours 6 O at 1.88–1.99 Å
O ×2 at 0.1330 0.5000 0.4451; neighbours 3 Mn at 1.95–2.06 Å, 1 Ca at 2.27 Å
O ×4 at 0.3988 0.2277 0.4321; neighbours 3 Mn at 1.96–2.09 Å, 1 Ca at 2.28 Å
O ×2 at 0.6022 0.0000 0.8754; neighbours 4 Mn at 1.97–2.35 Å
O ×2 at 0.1564 0.0000 0.3942; neighbours 3 Mn at 1.88–2.25 Å, 1 Ca at 2.22 Å
O ×4 at 0.3461 0.2141 0.8135; neighbours 2 Mn at 1.90–1.92 Å, 2 Ca at 2.18–2.26 Å
O ×2 at 0.1220 0.0000 0.7970; neighbours 2 Mn at 1.90 Å, 2 Ca at 2.15–2.25 Å
Volume 84.2 Å³ per formula unit, formation energy -2.370 eV/atom

### Ca8Mn8O21
Space group P1 (No. 1), 37 atoms in the conventional cell
Cell: a = 7.465 Å, b = 7.517 Å, c = 7.575 Å, α = 86.09 °, β = 89.79 °, γ = 89.74 °
Ca ×1 at 0.2668 0.2619 0.2494; neighbours 8 O at 2.27–2.89 Å
Ca ×1 at 0.2662 0.7556 0.2589; neighbours 11 O at 2.30–3.09 Å
Ca ×1 at 0.7660 0.2416 0.2472; neighbours 9 O at 2.35–3.01 Å
Ca ×1 at 0.7300 0.7251 0.2759; neighbours 10 O at 2.36–3.10 Å
Ca ×1 at 0.2681 0.2446 0.7483; neighbours 8 O at 2.30–2.95 Å
Ca ×1 at 0.2448 0.7377 0.7452; neighbours 11 O at 2.39–3.15 Å
Ca ×1 at 0.7451 0.2745 0.7649; neighbours 8 O at 2.26–2.77 Å
Ca ×1 at 0.7116 0.7465 0.7425; neighbours 9 O at 2.24–3.13 Å
Mn ×1 at 0.0021 0.9776 0.0089; neighbours 4 O at 1.82–1.89 Å
Mn ×1 at 0.9984 0.5203 0.0019; neighbours 5 O at 1.90–2.04 Å
Mn ×1 at 0.5042 0.0087 0.9971; neighbours 6 O at 1.88–1.97 Å
Mn ×1 at 0.5001 0.4985 0.0098; neighbours 6 O at 1.88–1.97 Å
Mn ×1 at 0.0036 0.9971 0.4875; neighbours 5 O at 1.90–2.04 Å
Mn ×1 at 0.0019 0.4848 0.5104; neighbours 6 O at 1.91–1.97 Å
Mn ×1 at 0.4998 0.9976 0.4967; neighbours 5 O at 1.90–1.93 Å
Mn ×1 at 0.4968 0.4958 0.5092; neighbours 5 O at 1.89–1.93 Å
O ×1 at 0.9664 0.7753 0.8941; neighbours 2 Mn at 1.82–2.04 Å, 2 Ca at 2.24–2.39 Å
O ×1 at 0.4548 0.2544 0.9948; neighbours 2 Mn at 1.88 Å, 4 Ca at 2.34–3.01 Å
O ×1 at 0.5405 0.7539 0.0172; neighbours 2 Mn at 1.93–1.95 Å, 4 Ca at 2.42–3.03 Å
O ×1 at 0.9434 0.2367 0.5282; neighbours 2 Mn at 1.90 Å, 3 Ca at 2.35–2.95 Å
O ×1 at 0.0480 0.7416 0.4948; neighbours 2 Mn at 1.94 Å, 4 Ca at 2.40–3.13 Å
O ×1 at 0.4630 0.7462 0.4925; neighbours 2 Mn at 1.89–1.91 Å, 4 Ca at 2.30–2.66 Å
O ×1 at 0.0398 0.0657 0.2245; neighbours 2 Mn at 1.83–2.04 Å, 3 Ca at 2.27–2.87 Å
O ×1 at 0.9639 0.5023 0.2558; neighbours 2 Mn at 1.93 Å, 4 Ca at 2.43–2.96 Å
O ×1 at 0.4717 0.0165 0.2467; neighbours 2 Mn at 1.90 Å, 4 Ca at 2.39–2.91 Å
O ×1 at 0.5348 0.4588 0.2668; neighbours 2 Mn at 1.90–1.97 Å, 4 Ca at 2.38–2.99 Å
O ×1 at 0.0374 0.4470 0.7680; neighbours 2 Mn at 1.91–1.97 Å, 3 Ca at 2.30–2.68 Å
O ×1 at 0.5414 0.0347 0.7390; neighbours 2 Mn at 1.90–1.97 Å, 4 Ca at 2.38–3.15 Å
O ×1 at 0.4715 0.5048 0.7584; neighbours 2 Mn at 1.90 Å, 4 Ca at 2.43–2.67 Å
O ×1 at 0.2475 0.9745 0.9489; neighbours 2 Mn at 1.89–1.97 Å, 3 Ca at 2.43–2.78 Å
O ×1 at 0.2489 0.5398 0.0452; neighbours 2 Mn at 1.91 Å, 3 Ca at 2.37–2.63 Å
O ×1 at 0.7625 0.0554 0.0097; neighbours 2 Mn at 1.88–1.97 Å, 3 Ca at 2.35–3.10 Å
O ×1 at 0.7520 0.4637 0.9835; neighbours 2 Mn at 1.90 Å, 4 Ca at 2.26–3.06 Å
O ×1 at 0.2506 0.0404 0.5341; neighbours 2 Mn at 1.91 Å, 4 Ca at 2.31–3.09 Å
O ×1 at 0.2523 0.4375 0.4836; neighbours 2 Mn at 1.89–1.91 Å, 4 Ca at 2.28–3.10 Å
O ×1 at 0.7531 0.9589 0.4662; neighbours 2 Mn at 1.90–1.93 Å, 3 Ca at 2.36–2.61 Å
O ×1 at 0.7508 0.5241 0.5439; neighbours 2 Mn at 1.91–1.93 Å, 3 Ca at 2.34–2.45 Å
Volume 424.1 Å³ per formula unit, formation energy -2.543 eV/atom

### Ca3Mn2O7
Space group I4/mmm (No. 139), 24 atoms in the conventional cell
Cell: a = 3.709 Å, c = 19.185 Å
Ca ×2 at 0.0000 0.0000 0.5000; neighbours 12 O at 2.62–2.64 Å
Ca ×4 at 0.5000 0.5000 0.1840; neighbours 9 O at 2.28–2.64 Å
Mn ×4 at 0.5000 0.5000 0.4006; neighbours 6 O at 1.85–1.91 Å
O ×2 at 0.5000 0.5000 0.5000; neighbours 2 Mn at 1.91 Å, 4 Ca at 2.62 Å
O ×4 at 0.5000 0.5000 0.3027; neighbours 1 Mn at 1.88 Å, 5 Ca at 2.28–2.64 Å
O ×8 at 0.0000 0.5000 0.4022; neighbours 2 Mn at 1.85 Å, 4 Ca at 2.49–2.64 Å
Volume 132.0 Å³ per formula unit, formation energy -2.657 eV/atom

### Ca3Mn2O12
Space group P1 (No. 1), 68 atoms in the conventional cell
Cell: a = 10.609 Å, b = 10.621 Å, c = 10.743 Å, α = 108.43 °, β = 110.10 °, γ = 108.76 °
Ca: neighbours 7 to 9 O at 2.27–3.15 Å
Mn: neighbours 6 O at 1.59–2.10 Å
O: neighbours 1 Mn at 1.59–2.10 Å, 1 to 3 Ca at 2.27–3.15 Å, 0 to 1 O at 1.48 Å
Volume 236.1 Å³ per formula unit, formation energy -1.314 eV/atom

### CaMn3O4
Space group P4/mmm (No. 123), 8 atoms in the conventional cell
Cell: a = 3.215 Å, c = 8.930 Å
Ca ×1 at 0.5000 0.5000 0.0000; neighbours 6 O at 2.27–2.32 Å
Mn ×2 at 0.0000 0.0000 0.7421; neighbours 6 O at 2.16–2.30 Å
Mn ×1 at 0.5000 0.5000 0.5000; neighbours 6 O at 2.14–2.27 Å
O ×2 at 0.5000 0.5000 0.2602; neighbours 5 Mn at 2.14–2.27 Å, 1 Ca at 2.32 Å
O ×1 at 0.0000 0.0000 0.0000; neighbours 4 Ca at 2.27 Å, 2 Mn at 2.30 Å
O ×1 at 0.0000 0.0000 0.5000; neighbours 6 Mn at 2.16–2.27 Å
Volume 92.3 Å³ per formula unit, formation energy -2.332 eV/atom

Ca2Mn2O5
Space group Cm (No. 8), 36 atoms in the conventional cell
Cell: a = 7.598 Å, b = 14.960 Å, c = 5.324 Å, β = 134.01 °
Ca ×4 at 0.2707 0.6438 0.5097; neighbours 8 O at 2.26–2.70 Å
Ca ×4 at 0.7277 0.3582 0.4742; neighbours 9 O at 2.30–3.12 Å
Mn ×4 at 0.7451 0.2512 0.9809; neighbours 6 O at 1.90–2.02 Å
Mn ×2 at 0.1910 0.5000 0.9839; neighbours 4 O at 1.87–1.92 Å
Mn ×2 at 0.8187 0.5000 0.0958; neighbours 4 O at 1.98–2.06 Å
O ×4 at 0.9982 0.2586 0.9861; neighbours 2 Mn at 1.90 Å, 4 Ca at 2.47–2.56 Å
O ×4 at 0.9932 0.7351 0.4803; neighbours 2 Mn at 1.92 Å, 4 Ca at 2.42–2.58 Å
O ×4 at 0.2954 0.6174 0.0330; neighbours 2 Mn at 1.87–2.02 Å, 4 Ca at 2.39–3.12 Å
O ×4 at 0.6933 0.3778 0.9040; neighbours 2 Mn at 1.92–1.98 Å, 3 Ca at 2.34–2.88 Å
O ×2 at 0.1777 0.5000 0.3314; neighbours 2 Mn at 1.92–2.06 Å, 2 Ca at 2.26 Å
O ×2 at 0.8656 0.5000 0.5248; neighbours 2 Mn at 1.92–2.05 Å, 2 Ca at 2.30 Å
Volume 108.8 Å³ per formula unit, formation energy -2.589 eV/atom

CaMn2O5
Space group Pmmn (No. 59), 16 atoms in the conventional cell, origin choice 2
Cell: a = 3.722 Å, b = 11.522 Å, c = 3.887 Å
Ca ×2 at 0.2500 0.2500 0.5484; neighbours 12 O at 2.47–2.98 Å
Mn ×4 at 0.7500 0.0911 0.0478; neighbours 6 O at 1.74–2.18 Å
O ×2 at 0.2500 0.7500 0.0251; neighbours 2 Mn at 1.85 Å, 4 Ca at 2.49–2.90 Å
O ×4 at 0.7500 0.5756 0.0166; neighbours 3 Mn at 1.89–1.92 Å, 2 Ca at 2.63–2.98 Å
O ×4 at 0.7500 0.1110 0.4906; neighbours 2 Mn at 1.74–2.18 Å, 2 Ca at 2.47 Å
Volume 83.3 Å³ per formula unit, formation energy -2.141 eV/atom

CaMn3O4
Space group Cmmm (No. 65), 16 atoms in the conventional cell
Cell: a = 6.363 Å, b = 9.006 Å, c = 3.200 Å
Ca ×2 at 0.0000 0.0000 0.5000; neighbours 6 O at 2.30 Å
Mn ×4 at 0.7500 0.2500 0.0000; neighbours 6 O at 2.25 Å
Mn ×2 at 0.0000 0.5000 0.5000; neighbours 6 O at 2.21 Å
O ×4 at 0.0000 0.2552 0.5000; neighbours 5 Mn at 2.21–2.26 Å, 1 Ca at 2.30 Å
O ×4 at 0.2598 0.0000 0.0000; neighbours 4 Mn at 2.21–2.25 Å, 2 Ca at 2.30 Å
Volume 91.7 Å³ per formula unit, formation energy -2.341 eV/atom

CaMn4O6
Space group C222_1 (No. 20), 44 atoms in the conventional cell
Cell: a = 3.127 Å, b = 10.137 Å, c = 15.460 Å
Ca ×4 at 0.5000 0.1682 0.7500; neighbours 8 O at 2.24–2.98 Å
Mn ×8 at 0.4897 0.3595 0.0427; neighbours 6 O at 1.86–2.46 Å
Mn ×8 at 0.9807 0.4148 0.6368; neighbours 6 O at 1.97–2.53 Å
O ×4 at 0.4039 0.0000 0.5000; neighbours 6 Mn at 1.99–2.46 Å
O ×8 at 0.0181 0.0591 0.8495; neighbours 3 Mn at 1.86–2.15 Å, 2 Ca at 2.42–2.49 Å
O ×8 at 0.4446 0.2717 0.9299; neighbours 5 Mn at 1.96–2.53 Å, 1 Ca at 2.98 Å
O ×4 at 0.0000 0.3258 0.7500; neighbours 2 Mn at 1.97 Å, 2 Ca at 2.24 Å
Volume 122.5 Å³ per formula unit, formation energy -2.279 eV/atom